# Relaxed crystal structure (calculated, ±0.7 kcal/mol per atom)

Zn3Ni7O10
Space group R-3m (No. 166), 60 atoms in the conventional cell
Cell: a = 2.966 Å, c = 72.462 Å
Zn ×6 at 0.0000 0.0000 0.6001; neighbours 6 O at 2.11 Å
Zn ×3 at 0.6667 0.3333 0.8333; neighbours 6 O at 2.11 Å
Ni ×6 at 0.3333 0.6667 0.8669; neighbours 6 O at 2.09 Å
Ni ×6 at 0.0000 0.0000 0.8999; neighbours 6 O at 2.09 Å
Ni ×6 at 0.0000 0.0000 0.6997; neighbours 6 O at 2.09 Å
Ni ×3 at 0.3333 0.6667 0.6667; neighbours 6 O at 2.09 Å
O ×6 at 0.3333 0.6667 0.9163; neighbours 3 Ni at 2.09 Å, 3 Zn at 2.11 Å
O ×6 at 0.6667 0.3333 0.8834; neighbours 6 Ni at 2.09 Å
O ×6 at 0.0000 0.0000 0.8505; neighbours 3 Ni at 2.09 Å, 3 Zn at 2.11 Å
O ×6 at 0.3333 0.6667 0.7161; neighbours 3 Ni at 2.09 Å, 3 Zn at 2.11 Å
O ×6 at 0.6667 0.3333 0.6832; neighbours 6 Ni at 2.09 Å
Volume 184.0 Å³ per formula unit, formation energy -638 kcal/mol